Relaxed crystal structures (calculated, ±5 kJ/mol per atom)

### NiAlW2O8
Space group P-1 (No. 2), 24 atoms in the conventional cell
Cell: a = 4.902 Å, b = 5.530 Å, c = 9.014 Å, α = 90.14 °, β = 91.44 °, γ = 91.24 °
Al ×2 at 0.2461 0.3430 0.7638
Ni ×2 at 0.7653 0.6304 0.7539
W ×2 at 0.2794 0.8550 0.9935
W ×2 at 0.2473 0.8223 0.5087
O ×2 at 0.3968 0.5987 0.6257
O ×2 at 0.1178 0.6061 0.8660
O ×2 at 0.4099 0.1342 0.1286
O ×2 at 0.0621 0.1197 0.3872
O ×2 at 0.9307 0.3558 0.6363
O ×2 at 0.5805 0.3497 0.8620
O ×2 at 0.4228 0.1140 0.6108
O ×2 at 0.0910 0.1152 0.8877
Volume 122.1 Å³ per formula unit, formation energy -2638 kJ/mol

### LiTaOs2
Space group Pm (No. 6), 4 atoms in the conventional cell
Cell: a = 2.717 Å, b = 4.245 Å, c = 5.064 Å, β = 102.07 °
Li ×1 at 0.9411 0.5000 0.0063
Ta ×1 at 0.5937 0.0000 0.2280
Os ×1 at 0.0574 0.0000 0.7418
Os ×1 at 0.4078 0.5000 0.5239
Volume 57.1 Å³ per formula unit, formation energy 67 kJ/mol

### ScNiGa5
Space group P4/mmm (No. 123), 7 atoms in the conventional cell
Cell: a = 4.124 Å, c = 6.559 Å
Sc ×1 at 0.0000 0.0000 0.0000
Ga ×4 at 0.0000 0.5000 0.2995
Ga ×1 at 0.5000 0.5000 0.0000
Ni ×1 at 0.0000 0.0000 0.5000
Volume 111.6 Å³ per formula unit, formation energy -331 kJ/mol
Same arrangement of atoms: PrIrIn5, URhGa5, ZrCoGa5, ErCoGa5

### VCrCo
Space group Amm2 (No. 38), 24 atoms in the conventional cell
Cell: a = 7.752 Å, b = 4.702 Å, c = 7.989 Å
V ×4 at 0.6840 0.0000 0.6680
V ×4 at 0.8087 0.0000 0.3395
Cr ×2 at 0.5000 0.0000 0.1661
Cr ×4 at 0.0000 0.7560 0.5889
Cr ×2 at 0.0000 0.0000 0.8288
Co ×4 at 0.7440 0.0000 0.0003
Co ×4 at 0.5000 0.2456 0.4058
Volume 36.4 Å³ per formula unit, formation energy 5 kJ/mol

### Na2NiAlF7
Space group Imma (No. 74), 44 atoms in the conventional cell
Cell: a = 7.002 Å, b = 9.997 Å, c = 7.298 Å
Na ×4 at 0.2500 0.7500 0.2500
Na ×4 at 0.5000 0.0000 0.0000
Al ×4 at 0.5000 0.0000 0.5000
Ni ×4 at 0.2500 0.2500 0.2500
F ×16 at 0.3135 0.1122 0.4340
F ×4 at 0.0000 0.2500 0.3722
F ×8 at 0.0000 0.9156 0.2215
Volume 127.7 Å³ per formula unit, formation energy -3384 kJ/mol

### LiMoP2O7
Space group P2_1/c (No. 14), 44 atoms in the conventional cell
Cell: a = 8.331 Å, b = 4.982 Å, c = 13.539 Å, β = 115.46 °
Li ×4 at 0.9206 0.2564 0.8043
Mo ×4 at 0.7676 0.2471 0.5306
P ×4 at 0.3216 0.2376 0.3518
P ×4 at 0.7968 0.7583 0.8799
O ×4 at 0.2536 0.9488 0.3385
O ×4 at 0.1766 0.4263 0.3539
O ×4 at 0.0341 0.3655 0.1179
O ×4 at 0.8171 0.0591 0.9026
O ×4 at 0.3458 0.2940 0.2426
O ×4 at 0.4980 0.2914 0.4424
O ×4 at 0.2740 0.3854 0.0504
Volume 126.8 Å³ per formula unit, formation energy -2500 kJ/mol